Relaxed crystal structures (computed, ±0.03 eV/atom)

### CaLaCrBiO6
Space group F-43m (No. 216), 40 atoms in the conventional cell
Cell: a = 8.097 Å
Ca ×4 at 0.0000 0.5000 0.5000
La ×4 at 0.0000 0.0000 0.5000
Cr ×4 at 0.2500 0.2500 0.2500
Bi ×4 at 0.2500 0.2500 0.7500
O ×24 at 0.0105 0.2500 0.2500
Volume 132.7 Å³ per formula unit, formation energy -2.253 eV/atom
Same arrangement of atoms: KSrPrWO6, SrEuYWO6, SrNdHfTiO6, BaSrNdVO6

### CaCrBi12Mo4O34
Space group P2/c (No. 13), 104 atoms in the conventional cell
Cell: a = 11.599 Å, b = 5.757 Å, c = 24.501 Å, β = 101.05 °
Ca ×2 at 0.5000 0.0000 0.5000
Cr ×2 at 0.5000 0.5049 0.7500
Bi ×4 at 0.1604 0.4117 0.7460
Bi ×4 at 0.9621 0.9146 0.6732
Bi ×4 at 0.7594 0.5173 0.6009
Bi ×4 at 0.7251 0.9994 0.3423
Bi ×4 at 0.0840 0.5079 0.5923
Bi ×4 at 0.6379 0.9935 0.6795
Mo ×4 at 0.4277 0.5043 0.5768
Mo ×4 at 0.8305 0.0160 0.5133
O ×2 at 0.0000 0.2227 0.7500
O ×2 at 0.0000 0.7386 0.7500
O ×4 at 0.8613 0.2375 0.3426
O ×4 at 0.7753 0.7717 0.6675
O ×4 at 0.7575 0.2666 0.6632
O ×4 at 0.8600 0.7431 0.3444
O ×4 at 0.7418 0.0837 0.7572
O ×4 at 0.9434 0.5490 0.6379
O ×4 at 0.3820 0.6745 0.7477
O ×4 at 0.7028 0.9419 0.5399
O ×4 at 0.3047 0.5510 0.6081
O ×4 at 0.4610 0.2039 0.5746
O ×4 at 0.8070 0.9833 0.4401
O ×4 at 0.8781 0.2988 0.5357
O ×4 at 0.5528 0.6616 0.6103
O ×4 at 0.3946 0.6284 0.5100
O ×4 at 0.9401 0.8225 0.5440
O ×4 at 0.4817 0.3382 0.6947
Volume 802.8 Å³ per formula unit, formation energy -1.636 eV/atom

### SrCaCrBiO6
Space group F-43m (No. 216), 40 atoms in the conventional cell
Cell: a = 7.964 Å
Sr ×4 at 0.7500 0.7500 0.7500
Ca ×4 at 0.2500 0.2500 0.2500
Cr ×4 at 0.0000 0.5000 0.5000
Bi ×4 at 0.5000 0.0000 0.0000
O ×24 at 0.0000 0.5000 0.2544
Volume 126.3 Å³ per formula unit, formation energy -2.201 eV/atom
Same arrangement of atoms: BaEuBiTiO6, NdEuCrHfO6, NaSrZrSbO6, NaBaCeNbO6

### Sr2CaCu2Bi2IO8
Space group Pnc2 (No. 30), 32 atoms in the conventional cell
Cell: a = 18.424 Å, b = 5.366 Å, c = 5.301 Å
Sr ×4 at 0.8164 0.4966 0.9998
Ca ×2 at 0.0000 0.5000 0.9994
Cu ×4 at 0.9124 0.0002 0.9997
Bi ×4 at 0.3342 0.0224 0.9653
I ×2 at 0.5000 0.5000 0.9029
O ×4 at 0.9130 0.7496 0.7502
O ×4 at 0.3176 0.3960 0.0761
O ×4 at 0.2250 0.9633 0.0086
O ×4 at 0.9168 0.2491 0.7489
Volume 262.1 Å³ per formula unit, formation energy -1.808 eV/atom

### CaCuBi2O7
Space group P-1 (No. 2), 66 atoms in the conventional cell
Cell: a = 8.879 Å, b = 9.467 Å, c = 11.119 Å, α = 95.56 °, β = 90.61 °, γ = 98.22 °
Ca ×2 at 0.4360 0.1636 0.3572
Ca ×2 at 0.9598 0.5188 0.2208
Ca ×2 at 0.5169 0.8617 0.1552
Cu ×2 at 0.9250 0.8206 0.6568
Cu ×2 at 0.4082 0.4358 0.7322
Cu ×2 at 0.8489 0.1449 0.8504
Bi ×2 at 0.1614 0.1340 0.6175
Bi ×2 at 0.7885 0.1918 0.5886
Bi ×2 at 0.1868 0.2357 0.0611
Bi ×2 at 0.8012 0.1301 0.1339
Bi ×2 at 0.3398 0.5702 0.0245
Bi ×2 at 0.6954 0.5013 0.5197
O ×2 at 0.7063 0.2077 0.9727
O ×2 at 0.7674 0.8221 0.7783
O ×2 at 0.9188 0.0212 0.2661
O ×2 at 0.8690 0.5558 0.9401
O ×2 at 0.3003 0.0112 0.5123
O ×2 at 0.9604 0.2831 0.2142
O ×2 at 0.4049 0.3564 0.0148
O ×2 at 0.1389 0.5744 0.3863
O ×2 at 0.7092 0.4426 0.1471
O ×2 at 0.2782 0.0709 0.9661
O ×2 at 0.7718 0.5222 0.3559
O ×2 at 0.4100 0.6225 0.1955
O ×2 at 0.0230 0.8589 0.0101
O ×2 at 0.9742 0.2284 0.7230
O ×2 at 0.3817 0.7283 0.4949
O ×2 at 0.2365 0.2695 0.4596
O ×2 at 0.3978 0.9003 0.7859
O ×2 at 0.0227 0.8636 0.5067
O ×2 at 0.5203 0.5567 0.6197
O ×2 at 0.6868 0.7631 0.2617
O ×2 at 0.3102 0.9078 0.2724
Volume 153.4 Å³ per formula unit, formation energy -1.210 eV/atom

### Sr2CaCu2Bi2O10
Space group P1 (No. 1), 34 atoms in the conventional cell
Cell: a = 3.844 Å, b = 3.920 Å, c = 30.397 Å, α = 90.07 °, β = 91.42 °, γ = 90.01 °
Sr ×1 at 0.9729 0.0021 0.1143
Sr ×1 at 0.9287 0.0003 0.8880
Sr ×1 at 0.5937 0.9997 0.6058
Sr ×1 at 0.9502 0.0010 0.0011
Ca ×1 at 0.5720 0.9989 0.4973
Ca ×1 at 0.5815 0.9977 0.3932
Cu ×1 at 0.0627 0.4983 0.4425
Cu ×1 at 0.0844 0.4993 0.5499
Cu ×1 at 0.4608 0.5015 0.0597
Cu ×1 at 0.4379 0.5006 0.9425
Bi ×1 at 0.1017 0.4968 0.3076
Bi ×1 at 0.0183 0.5001 0.6950
Bi ×1 at 0.5799 0.5033 0.2034
Bi ×1 at 0.5051 0.4999 0.7986
O ×1 at 0.0989 0.5057 0.2304
O ×1 at 0.0144 0.4998 0.7711
O ×1 at 0.6093 0.4948 0.2783
O ×1 at 0.5091 0.5004 0.7223
O ×1 at 0.5607 0.4983 0.4470
O ×1 at 0.5844 0.4993 0.5489
O ×1 at 0.0705 0.9983 0.4435
O ×1 at 0.0824 0.9993 0.5476
O ×1 at 0.8750 0.4974 0.3676
O ×1 at 0.1390 0.4995 0.6295
O ×1 at 0.7141 0.0034 0.1929
O ×1 at 0.6445 0.0000 0.8087
O ×1 at 0.9600 0.5015 0.0573
O ×1 at 0.9381 0.5006 0.9447
O ×1 at 0.4621 0.0015 0.0574
O ×1 at 0.4399 0.0007 0.9446
O ×1 at 0.4358 0.5026 0.1378
O ×1 at 0.3834 0.5005 0.8640
O ×1 at 0.2490 0.9967 0.3229
O ×1 at 0.8795 0.0000 0.6847
Volume 229.0 Å³ per formula unit, formation energy -1.645 eV/atom

### Sr2Ca3Cu4Bi2O12
Space group P-1 (No. 2), 23 atoms in the conventional cell
Cell: a = 3.772 Å, b = 3.818 Å, c = 21.561 Å, α = 92.97 °, β = 94.99 °, γ = 90.00 °
Sr ×2 at 0.8509 0.9120 0.6975
Ca ×1 at 0.0000 0.0000 0.0000
Ca ×2 at 0.9272 0.9557 0.8515
Cu ×2 at 0.4638 0.4778 0.9260
Cu ×2 at 0.3914 0.4345 0.7789
Bi ×2 at 0.2853 0.3131 0.5671
O ×2 at 0.4640 0.9779 0.9263
O ×2 at 0.9641 0.4780 0.9265
O ×2 at 0.3915 0.9345 0.7790
O ×2 at 0.8918 0.4344 0.7795
O ×2 at 0.3322 0.4066 0.6607
O ×2 at 0.2122 0.0042 0.4281
Volume 308.9 Å³ per formula unit, formation energy -1.936 eV/atom

### Sr2Ca2Cu3Bi2O10
Space group P-1 (No. 2), 19 atoms in the conventional cell
Cell: a = 3.756 Å, b = 3.811 Å, c = 18.453 Å, α = 86.57 °, β = 84.20 °, γ = 90.00 °
Sr ×2 at 0.6323 0.5769 0.7320
Ca ×2 at 0.5428 0.5256 0.9129
Cu ×2 at 0.9151 0.9497 0.1724
Cu ×1 at 0.0000 0.0000 0.0000
Bi ×2 at 0.7911 0.8181 0.4210
O ×2 at 0.7061 0.5018 0.5847
O ×2 at 0.8458 0.9157 0.3114
O ×1 at 0.5000 0.0000 0.0000
O ×1 at 0.0000 0.5000 0.0000
O ×2 at 0.4154 0.9496 0.1719
O ×2 at 0.9151 0.4496 0.1725
Volume 262.3 Å³ per formula unit, formation energy -1.916 eV/atom

* * *

Relaxed crystal structures (±0.03 eV per atom)

### CaFeBiO5
Space group Pbca (No. 61), 64 atoms in the conventional cell
Cell: a = 5.400 Å, b = 15.714 Å, c = 10.960 Å
Ca ×8 at 0.5118 0.0574 0.8599; neighbours 7 O at 2.32–2.44 Å
Fe ×8 at 0.9802 0.9054 0.8966; neighbours 4 O at 1.68–1.85 Å
Bi ×8 at 0.9708 0.2624 0.3460; neighbours 5 O at 2.10–2.56 Å
O ×8 at 0.9068 0.8056 0.8156; neighbours 1 Fe at 1.85 Å, 2 Bi at 2.17–2.33 Å
O ×8 at 0.3056 0.4289 0.5535; neighbours 1 Fe at 1.68 Å, 2 Ca at 2.41–2.44 Å
O ×8 at 0.2582 0.3443 0.2628; neighbours 2 Bi at 2.10–2.21 Å, 2 Ca at 2.32–2.44 Å
O ×8 at 0.6227 0.9850 0.6778; neighbours 1 Fe at 1.68 Å, 2 Ca at 2.37–2.42 Å
O ×8 at 0.1783 0.6197 0.5100; neighbours 1 Fe at 1.69 Å, 1 Ca at 2.41 Å, 1 Bi at 2.56 Å
Volume 116.3 Å³ per formula unit, formation energy -13.31 eV per formula unit

---

### Ca2FeBiO6
Space group Fm-3m (No. 225), 40 atoms in the conventional cell
Cell: a = 7.968 Å
Ca ×8 at 0.7500 0.2500 0.7500; neighbours 12 O at 2.82 Å
Fe ×4 at 0.0000 0.5000 0.0000; neighbours 6 O at 1.96 Å
Bi ×4 at 0.5000 0.5000 0.0000; neighbours 6 O at 2.03 Å
O ×24 at 0.7543 0.5000 0.0000; neighbours 1 Fe at 1.96 Å, 1 Bi at 2.03 Å, 4 Ca at 2.82 Å
Volume 126.5 Å³ per formula unit, formation energy -19.96 eV per formula unit
Same arrangement of atoms: Ca2LuVO6, Rb2AgYCl6, Cs2HgAsI6, Sr2DyMnO6